# Crystal structures (computed, ±0.7 kcal/mol per atom)

### Li5V7O12
Space group C2 (No. 5), 48 atoms in the conventional cell
Cell: a = 5.006 Å, b = 8.721 Å, c = 9.703 Å, β = 100.20 °
Li ×4 at 0.2433 0.0839 0.7409; neighbours 6 O at 2.02–2.18 Å
Li ×2 at 0.5000 0.4215 0.5000; neighbours 6 O at 2.05–2.09 Å
Li ×4 at 0.7466 0.4193 0.2582; neighbours 6 O at 2.03–2.15 Å
V ×4 at 0.7461 0.2557 0.7452; neighbours 6 O at 2.01–2.07 Å
V ×2 at 0.5000 0.2542 0.0000; neighbours 6 O at 2.05 Å, 2 V at 2.82–2.85 Å
V ×2 at 0.0000 0.4304 0.0000; neighbours 6 O at 2.05–2.07 Å, 3 V at 2.82 Å
V ×2 at 0.5000 0.0816 0.5000; neighbours 6 O at 2.01–2.04 Å, 1 V at 2.87 Å
V ×2 at 0.0000 0.0812 0.0000; neighbours 6 O at 2.05 Å, 3 V at 2.83–2.85 Å
V ×2 at 0.0000 0.2529 0.5000; neighbours 6 O at 2.01–2.03 Å, 1 V at 2.87 Å
O ×4 at 0.1324 0.0932 0.3769; neighbours 3 V at 2.01 Å, 3 Li at 2.02–2.09 Å
O ×4 at 0.3729 0.0921 0.1274; neighbours 4 V at 2.04 Å, 2 Li at 2.11–2.14 Å
O ×4 at 0.3760 0.2469 0.6205; neighbours 3 V at 2.02 Å, 3 Li at 2.03–2.08 Å
O ×4 at 0.8836 0.2555 0.1203; neighbours 4 V at 2.06 Å, 2 Li at 2.15–2.18 Å
O ×4 at 0.8771 0.4151 0.6224; neighbours 3 V at 2.01–2.04 Å, 3 Li at 2.03–2.05 Å
O ×4 at 0.6257 0.4185 0.8729; neighbours 4 V at 2.04–2.06 Å, 2 Li at 2.06–2.08 Å
Volume 208.5 Å³ per formula unit, formation energy -1362 kcal/mol

### Li8VO6
Space group P-1 (No. 2), 15 atoms in the conventional cell
Cell: a = 5.227 Å, b = 5.334 Å, c = 5.728 Å, α = 91.34 °, β = 115.91 °, γ = 118.99 °
Li ×2 at 0.3027 0.6386 0.9794; neighbours 6 O at 2.05–2.42 Å
Li ×2 at 0.2595 0.4934 0.3605; neighbours 4 O at 1.86–2.00 Å
Li ×2 at 0.1356 0.2391 0.6467; neighbours 4 O at 1.87–2.03 Å
Li ×2 at 0.4127 0.8988 0.6491; neighbours 4 O at 1.87–2.04 Å
V ×1 at 0.0000 0.0000 0.0000; neighbours 6 O at 1.89–2.02 Å
O ×2 at 0.5303 0.6211 0.7673; neighbours 6 Li at 1.86–2.22 Å, 1 V at 2.02 Å
O ×2 at 0.8697 0.0896 0.2332; neighbours 1 V at 1.89 Å, 6 Li at 1.89–2.42 Å
O ×2 at 0.1517 0.7680 0.2351; neighbours 6 Li at 1.86–2.18 Å, 1 V at 2.02 Å
Volume 119.9 Å³ per formula unit, formation energy -766 kcal/mol

### Li3VO12
Space group P1 (No. 1), 16 atoms in the conventional cell
Cell: a = 5.685 Å, b = 5.699 Å, c = 5.957 Å, α = 102.15 °, β = 100.94 °, γ = 100.90 °
Li ×1 at 0.8824 0.3687 0.4145; neighbours 5 O at 1.90–2.34 Å
Li ×1 at 0.3622 0.8373 0.4011; neighbours 5 O at 1.99–2.27 Å
Li ×1 at 0.6682 0.7638 0.0210; neighbours 7 O at 2.04–2.39 Å
V ×1 at 0.2455 0.3284 0.9262; neighbours 6 O at 1.62–2.09 Å
O ×1 at 0.0878 0.4244 0.7218; neighbours 1 V at 1.62 Å, 1 Li at 1.90 Å
O ×1 at 0.9653 0.2773 0.0891; neighbours 1 O at 1.31 Å, 1 V at 2.02 Å, 1 Li at 2.07 Å
O ×1 at 0.4030 0.5633 0.1547; neighbours 1 V at 1.66 Å, 2 Li at 1.99–2.10 Å
O ×1 at 0.4064 0.0343 0.9408; neighbours 1 O at 1.31 Å, 1 V at 2.06 Å, 1 Li at 2.39 Å
O ×1 at 0.4718 0.8971 0.7682; neighbours 1 O at 1.31 Å, 2 Li at 2.06–2.09 Å
O ×1 at 0.9680 0.7086 0.3290; neighbours 1 O at 1.35 Å, 3 Li at 2.10–2.37 Å
O ×1 at 0.9782 0.0602 0.9705; neighbours 1 O at 1.31 Å, 1 V at 2.04 Å, 1 Li at 2.31 Å
O ×1 at 0.5597 0.4177 0.7982; neighbours 1 O at 1.39 Å, 1 Li at 2.04 Å, 1 V at 2.09 Å
O ×1 at 0.3396 0.1962 0.4354; neighbours 1 O at 1.30 Å, 1 Li at 2.04 Å
O ×1 at 0.7470 0.9908 0.3623; neighbours 1 O at 1.33 Å, 3 Li at 2.08–2.27 Å
O ×1 at 0.8989 0.8809 0.4792; neighbours 2 O at 1.33–1.35 Å
O ×1 at 0.5256 0.3783 0.5553; neighbours 2 O at 1.30–1.39 Å, 1 Li at 2.34 Å
Volume 179.9 Å³ per formula unit, formation energy -335 kcal/mol

### Li4V3O8
Space group Pc (No. 7), 30 atoms in the conventional cell
Cell: a = 6.022 Å, b = 5.708 Å, c = 9.890 Å, β = 122.96 °
Li ×2 at 0.9960 0.7304 0.9951; neighbours 6 O at 2.06–2.26 Å
Li ×2 at 0.5006 0.2546 0.0035; neighbours 6 O at 1.99–2.07 Å
Li ×2 at 0.0725 0.2405 0.8576; neighbours 4 O at 1.83–2.07 Å
Li ×2 at 0.9303 0.2759 0.1474; neighbours 4 O at 1.84–2.13 Å
V ×2 at 0.4820 0.2612 0.4992; neighbours 6 O at 1.81–2.18 Å, 2 V at 2.75–2.86 Å
V ×2 at 0.4869 0.4947 0.7443; neighbours 6 O at 1.80–2.02 Å, 2 V at 2.75–2.85 Å
V ×2 at 0.5284 0.0030 0.2680; neighbours 6 O at 1.73–2.09 Å, 2 V at 2.85 Å
O ×2 at 0.7098 0.7475 0.2351; neighbours 1 Li at 1.83 Å, 3 V at 1.95 Å
O ×2 at 0.2929 0.7556 0.7622; neighbours 1 Li at 1.84 Å, 3 V at 1.96–1.97 Å
O ×2 at 0.7078 0.2610 0.2426; neighbours 2 V at 1.92 Å, 3 Li at 1.99–2.13 Å
O ×2 at 0.7177 0.0059 0.9763; neighbours 2 V at 1.73–2.18 Å, 3 Li at 2.04–2.23 Å
O ×2 at 0.7051 0.4737 0.4870; neighbours 2 V at 1.86–2.02 Å, 3 Li at 2.01–2.07 Å
O ×2 at 0.2925 0.2644 0.7550; neighbours 2 V at 1.80–2.04 Å, 3 Li at 2.07–2.19 Å
O ×2 at 0.2731 0.5014 0.0094; neighbours 2 V at 1.89–1.95 Å, 3 Li at 1.99–2.06 Å
O ×2 at 0.3044 0.0198 0.5172; neighbours 2 V at 1.81–2.09 Å, 3 Li at 2.01–2.26 Å
Volume 142.6 Å³ per formula unit, formation energy -845 kcal/mol

### LiV2O5
Space group Cmc2_1 (No. 36), 32 atoms in the conventional cell
Cell: a = 2.810 Å, b = 10.664 Å, c = 11.215 Å
Li ×4 at 0.5000 0.1623 0.2387; neighbours 5 O at 1.90–2.25 Å
V ×4 at 0.5000 0.0646 0.8774; neighbours 5 O at 1.76–1.97 Å, 4 V at 2.75–2.81 Å
V ×4 at 0.5000 0.3659 0.9712; neighbours 5 O at 1.79–2.10 Å, 4 V at 2.75–2.81 Å
O ×4 at 0.0000 0.2558 0.5886; neighbours 1 O at 1.44 Å, 1 V at 1.85 Å, 1 Li at 1.90 Å
O ×4 at 0.5000 0.3719 0.1309; neighbours 1 O at 1.44 Å, 1 V at 1.79 Å
O ×4 at 0.0000 0.0486 0.9932; neighbours 3 V at 1.92–1.96 Å
O ×4 at 0.5000 0.2285 0.8562; neighbours 2 V at 1.76–1.95 Å, 2 Li at 2.25 Å
O ×4 at 0.0000 0.0413 0.3060; neighbours 3 V at 1.97–2.10 Å, 2 Li at 2.05 Å
Volume 84.0 Å³ per formula unit, formation energy -328 kcal/mol

### Li2V3O6
Space group C2/m (No. 12), 22 atoms in the conventional cell
Cell: a = 12.671 Å, b = 2.893 Å, c = 5.893 Å, β = 104.25 °
Li ×4 at 0.8375 0.0000 0.6788; neighbours 6 O at 2.03–2.20 Å
V ×2 at 0.0000 0.5000 0.5000; neighbours 6 O at 1.95–1.97 Å, 4 V at 2.87 Å
V ×4 at 0.8397 0.0000 0.1581; neighbours 6 O at 1.96–2.03 Å, 2 V at 2.87 Å
O ×4 at 0.8401 0.5000 0.3999; neighbours 3 V at 1.97–2.03 Å, 3 Li at 2.18 Å
O ×4 at 0.0019 0.0000 0.7226; neighbours 3 V at 1.95 Å, 1 Li at 2.03 Å
O ×4 at 0.1775 0.5000 0.0790; neighbours 3 V at 1.99 Å, 2 Li at 2.07 Å
Volume 104.7 Å³ per formula unit, formation energy -630 kcal/mol

### LiV6O13
Space group C2/m (No. 12), 80 atoms in the conventional cell
Cell: a = 21.948 Å, b = 3.680 Å, c = 11.831 Å, β = 110.87 °
Li ×4 at 0.3190 0.5000 0.2401; neighbours 5 O at 1.95–2.40 Å
V ×4 at 0.2726 0.5000 0.9240; neighbours 6 O at 1.62–2.64 Å
V ×4 at 0.2493 0.0000 0.3953; neighbours 6 O at 1.71–2.06 Å
V ×4 at 0.4481 0.5000 0.0394; neighbours 6 O at 1.85–2.03 Å, 1 V at 2.75 Å
V ×4 at 0.4300 0.0000 0.5189; neighbours 6 O at 1.65–2.33 Å
V ×4 at 0.4284 0.5000 0.7149; neighbours 6 O at 1.64–2.38 Å
V ×4 at 0.4341 0.0000 0.2264; neighbours 6 O at 1.65–2.34 Å
O ×4 at 0.2552 0.5000 0.0760; neighbours 3 V at 1.94–1.97 Å, 1 Li at 1.95 Å
O ×4 at 0.2490 0.0000 0.5655; neighbours 3 V at 1.89–2.02 Å
O ×4 at 0.4405 0.5000 0.5591; neighbours 3 V at 1.89–1.95 Å
O ×4 at 0.4417 0.0000 0.0640; neighbours 3 V at 1.88–1.99 Å
O ×4 at 0.4553 0.5000 0.2153; neighbours 4 V at 1.91–2.38 Å
O ×4 at 0.4520 0.0000 0.7006; neighbours 4 V at 1.94–2.34 Å
O ×4 at 0.2488 0.5000 0.7478; neighbours 2 V at 1.71–1.96 Å, 2 Li at 2.40 Å
O ×4 at 0.3514 0.5000 0.9661; neighbours 2 V at 1.62–1.99 Å
O ×4 at 0.3496 0.0000 0.4564; neighbours 2 V at 1.65–2.06 Å
O ×4 at 0.3486 0.5000 0.6742; neighbours 2 V at 1.64–2.01 Å
O ×4 at 0.3546 0.0000 0.1934; neighbours 2 V at 1.65–2.64 Å, 2 Li at 2.15 Å
O ×4 at 0.4585 0.5000 0.8913; neighbours 3 V at 1.85–1.95 Å
O ×4 at 0.4567 0.0000 0.3979; neighbours 3 V at 1.73–2.33 Å
Volume 223.3 Å³ per formula unit, formation energy -1130 kcal/mol

### LiV4O10
Space group P1 (No. 1), 15 atoms in the conventional cell
Cell: a = 5.603 Å, b = 5.836 Å, c = 6.639 Å, α = 89.72 °, β = 74.63 °, γ = 76.62 °
Li ×1 at 0.4869 0.0195 0.0065; neighbours 6 O at 2.05–2.31 Å
V ×1 at 0.6733 0.4578 0.7182; neighbours 4 O at 1.62–1.82 Å
V ×1 at 0.3321 0.5620 0.2712; neighbours 4 O at 1.62–1.80 Å
V ×1 at 0.1222 0.6676 0.8183; neighbours 5 O at 1.59–2.01 Å
V ×1 at 0.8929 0.3546 0.1619; neighbours 6 O at 1.60–2.72 Å
O ×1 at 0.4335 0.7285 0.8005; neighbours 2 V at 1.80–1.83 Å, 1 Li at 2.31 Å
O ×1 at 0.5491 0.2963 0.2038; neighbours 2 V at 1.71–1.98 Å, 1 Li at 2.23 Å
O ×1 at 0.9039 0.4424 0.8690; neighbours 3 V at 1.82–2.00 Å
O ×1 at 0.1125 0.5820 0.1129; neighbours 3 V at 1.80–2.01 Å
O ×1 at 0.5125 0.2575 0.7778; neighbours 1 V at 1.62 Å, 1 Li at 2.05 Å
O ×1 at 0.5087 0.7486 0.2060; neighbours 2 V at 1.62–2.72 Å, 1 Li at 2.06 Å
O ×1 at 0.9140 0.9109 0.8591; neighbours 1 V at 1.59 Å, 1 Li at 2.27 Å
O ×1 at 0.0997 0.1100 0.1408; neighbours 1 V at 1.60 Å, 1 Li at 2.06 Å
O ×1 at 0.8030 0.4451 0.4588; neighbours 2 V at 1.68–1.94 Å
O ×1 at 0.1892 0.6023 0.5450; neighbours 2 V at 1.77 Å
Volume 203.3 Å³ per formula unit, formation energy -815 kcal/mol